Crystal structures (computed, from a machine-learned potential, ±0.05 eV per atom)

### PrInO3
Space group Pnma (No. 62), 20 atoms in the conventional cell
Cell: a = 5.906 Å, b = 8.102 Å, c = 5.628 Å
Pr ×4 at 0.9390 0.7500 0.5177
In ×4 at 0.5000 0.5000 0.5000
O ×4 at 0.0523 0.7500 0.1213
O ×8 at 0.6948 0.5630 0.8088
Volume 67.3 Å³ per formula unit, formation energy -14.24 eV per formula unit

### LuRh2Sb
Space group Fm-3m (No. 225), 16 atoms in the conventional cell
Cell: a = 6.493 Å
Lu ×4 at 0.0000 0.0000 0.0000
Sb ×4 at 0.0000 0.5000 0.0000
Rh ×8 at 0.2500 0.2500 0.7500
Volume 68.4 Å³ per formula unit, formation energy -3.27 eV per formula unit
Same arrangement of atoms: HoThOs2, ScPaRu2, DyYRh2